Crystal structures of ZnCu15H24Cl8O24 (computed, ±50 kJ/mol)

a) P1, 746.8 Å³ per formula unit, energy above the lowest 7.6 kJ/mol; a = 6.810 Å, b = 6.823 Å, c = 18.902 Å, α = 80.2 °, β = 79.9 °, γ = 60.2 °
   Zn: 6 O at 2.10–2.12 Å
   Cu: 4 to 6 O at 1.92–2.31 Å, 0 to 2 Cl at 2.71–2.89 Å
   H: 1 O at 0.97 Å
   Cl: 3 Cu at 2.71–2.89 Å
   O: 1 H at 0.97 Å, 2 to 3 Cu at 1.92–2.31 Å, 0 to 1 Zn at 2.10–2.12 Å

b) P-1, 746.4 Å³ per formula unit, energy above the lowest 0.0 kJ/mol; a = 9.101 Å, b = 9.143 Å, c = 9.162 Å, α = 96.2 °, β = 96.5 °, γ = 96.9 °
   Zn: 6 O at 2.07–2.15 Å
   Cu: 4 to 6 O at 1.93–2.33 Å, 0 to 2 Cl at 2.73–2.82 Å
   H: 1 O at 0.97 Å
   Cl: 3 Cu at 2.73–2.82 Å
   O: 1 H at 0.97 Å, 2 to 3 Cu at 1.93–2.33 Å, 0 to 1 Zn at 2.07–2.15 Å

Crystal structures of ZnCu2GeS4 (±1.2 kcal/mol)

a) I-42m, 148.1 Å³ per formula unit, energy above the lowest 0.1 kcal/mol
   Zn: 4 S at 2.35 Å
   Cu: 4 S at 2.29 Å
   Ge: 4 S at 2.23 Å
   S: 1 Ge at 2.23 Å, 2 Cu at 2.29 Å, 1 Zn at 2.35 Å

b) Pmn2_1, 148.5 Å³ per formula unit, energy above the lowest 0.0 kcal/mol
   Zn: 4 S at 2.32–2.36 Å
   Cu: 4 S at 2.29–2.32 Å
   Ge: 4 S at 2.22 Å
   S: 1 Ge at 2.23 Å, 2 Cu at 2.30 Å, 1 Zn at 2.32 Å
   S: 1 Ge at 2.22 Å, 2 Cu at 2.31 Å, 1 Zn at 2.35 Å
   S: 1 Ge at 2.23 Å, 2 Cu at 2.29–2.32 Å, 1 Zn at 2.36 Å